## Crystal structure (computed, ±0.03 eV per atom)

### Li9Mn7O16
Space group P-1 (No. 2), 32 atoms in the conventional cell
Cell: a = 4.994 Å, b = 7.496 Å, c = 7.961 Å, α = 79.70 °, β = 86.84 °, γ = 72.96 °
Li ×2 at 0.5152 0.5573 0.7931; neighbours 5 O at 1.96–2.12 Å
Li ×2 at 0.4962 0.8132 0.0688; neighbours 6 O at 2.06–2.21 Å
Li ×2 at 0.4866 0.6990 0.4410; neighbours 6 O at 1.99–2.25 Å
Li ×2 at 0.5186 0.0621 0.3118; neighbours 6 O at 2.02–2.47 Å
Li ×1 at 0.0000 0.0000 0.5000; neighbours 6 O at 2.02–2.21 Å
Mn ×2 at 0.0108 0.6270 0.6223; neighbours 6 O at 1.86–2.25 Å
Mn ×2 at 0.0030 0.8751 0.8682; neighbours 6 O at 1.90–2.31 Å, 1 Mn at 2.79 Å
Mn ×1 at 0.0000 0.5000 0.0000; neighbours 6 O at 1.92–2.20 Å
Mn ×2 at 0.9920 0.7535 0.2559; neighbours 6 O at 1.89–2.02 Å, 1 Mn at 2.79 Å
O ×2 at 0.7736 0.4628 0.6083; neighbours 3 Mn at 1.89–2.19 Å, 3 Li at 1.99–2.20 Å
O ×2 at 0.7677 0.7159 0.8541; neighbours 3 Mn at 1.92–2.25 Å, 3 Li at 2.10–2.21 Å
O ×2 at 0.7953 0.3304 0.9527; neighbours 3 Mn at 1.94–2.02 Å, 2 Li at 2.08–2.12 Å
O ×2 at 0.7657 0.5945 0.2265; neighbours 3 Mn at 1.92–2.20 Å, 3 Li at 2.06–2.25 Å
O ×2 at 0.7556 0.2304 0.3434; neighbours 2 Mn at 1.86–2.15 Å, 4 Li at 1.96–2.10 Å
O ×2 at 0.7719 0.0933 0.7297; neighbours 2 Mn at 1.89 Å, 4 Li at 2.05–2.21 Å
O ×2 at 0.7650 0.9669 0.1094; neighbours 3 Mn at 1.90–2.31 Å, 3 Li at 2.07–2.13 Å
O ×2 at 0.7862 0.8234 0.4519; neighbours 2 Mn at 1.89–1.94 Å, 4 Li at 1.99–2.47 Å
Volume 280.4 Å³ per formula unit, formation energy -69.73 eV per formula unit


## Crystal structure (±0.03 eV/atom)

### KAuO2
Space group Pmmm (No. 47), 4 atoms in the conventional cell
Cell: a = 2.998 Å, b = 3.546 Å, c = 5.808 Å
K ×1 at 0.5000 0.0000 0.0000; neighbours 8 O at 2.80 Å
Au ×1 at 0.5000 0.5000 0.5000; neighbours 4 O at 2.01 Å
O ×2 at 0.0000 0.5000 0.2707; neighbours 2 Au at 2.01 Å, 4 K at 2.80 Å
Volume 61.7 Å³ per formula unit, formation energy −0.881 eV/atom